## Crystal structures (computed, ±0.7 kcal/mol per atom)

### Nd4N2Se3
Space group C2/c (No. 15), 36 atoms in the conventional cell
Cell: a = 12.925 Å, b = 10.022 Å, c = 6.384 Å, β = 90.11 °
Nd ×8 at 0.1251 0.6820 0.4697; neighbours 2 N at 2.29–2.32 Å, 5 Se at 3.08–3.27 Å
Nd ×8 at 0.6647 0.5794 0.4278; neighbours 2 N at 2.29–2.34 Å, 4 Se at 2.97–2.99 Å
Se ×4 at 0.0000 0.9036 0.2500; neighbours 6 Nd at 2.97–3.08 Å
Se ×8 at 0.1144 0.3702 0.4644; neighbours 6 Nd at 2.98–3.27 Å
N ×8 at 0.2946 0.6245 0.4146; neighbours 4 Nd at 2.29–2.34 Å
Volume 206.7 Å³ per formula unit, formation energy -418 kcal/mol

### K5Na3Nb4W4O20
Space group P1 (No. 1), 144 atoms in the conventional cell
Cell: a = 11.076 Å, b = 11.153 Å, c = 17.386 Å, α = 71.32 °, β = 71.56 °, γ = 89.93 °
K: neighbours 9 to 10 O at 2.42–3.46 Å
Na: neighbours 7 to 10 O at 2.24–3.04 Å
Nb: neighbours 4 to 5 O at 1.84–2.33 Å, 0 to 1 Nb at 2.81–2.89 Å
W: neighbours 6 O at 1.94–2.21 Å
O: neighbours 0 to 2 W at 1.94–2.21 Å, 0 to 4 Na at 2.24–3.04 Å, 0 to 4 K at 2.42–3.46 Å, 0 to 4 Nb at 1.84–2.33 Å
Volume 479.6 Å³ per formula unit, formation energy -1765 kcal/mol